# Crystal structures (computed, machine-learned potential, ±0.05 eV per atom)

### Cs2TlGaF6
Space group Fm-3m (No. 225), 40 atoms in the conventional cell
Cell: a = 9.090 Å
Cs ×8 at 0.7500 0.2500 0.2500; neighbours 12 F at 3.24 Å
Tl ×4 at 0.0000 0.5000 0.0000; neighbours 6 F at 2.65 Å
Ga ×4 at 0.0000 0.0000 0.0000; neighbours 6 F at 1.89 Å
F ×24 at 0.7081 0.0000 0.5000; neighbours 1 Ga at 1.89 Å, 1 Tl at 2.65 Å, 4 Cs at 3.24 Å
Volume 187.8 Å³ per formula unit, formation energy -28.27 eV per formula unit

### Li2Fe2OF6
Space group P-1 (No. 2), 22 atoms in the conventional cell
Cell: a = 5.504 Å, b = 7.004 Å, c = 7.107 Å, α = 63.89 °, β = 70.96 °, γ = 76.80 °
Li ×2 at 0.6734 0.6184 0.7755; neighbours 4 F at 1.85–2.13 Å, 1 O at 2.14 Å
Li ×2 at 0.2114 0.8761 0.9193; neighbours 6 F at 1.92–2.31 Å
Fe ×2 at 0.7560 0.1332 0.5817; neighbours 5 F at 1.87–2.05 Å, 1 O at 1.87 Å
Fe ×2 at 0.6793 0.5857 0.2722; neighbours 4 F at 1.88–2.07 Å, 2 O at 1.96–2.02 Å
O ×2 at 0.5155 0.6705 0.5167; neighbours 3 Fe at 1.87–2.02 Å, 1 Li at 2.14 Å
F ×2 at 0.9686 0.3867 0.3786; neighbours 1 Li at 1.92 Å, 2 Fe at 1.97–2.05 Å
F ×2 at 0.5725 0.8943 0.7611; neighbours 2 Li at 1.85–1.94 Å, 1 Fe at 1.87 Å
F ×2 at 0.8641 0.8253 0.0945; neighbours 1 Fe at 1.88 Å, 2 Li at 1.92–2.00 Å
F ×2 at 0.6622 0.2517 0.8054; neighbours 2 Fe at 1.98–2.07 Å, 1 Li at 2.04 Å
F ×2 at 0.9101 0.0250 0.3503; neighbours 2 Fe at 1.97–2.00 Å, 1 Li at 2.01 Å
F ×2 at 0.7097 0.4691 0.0648; neighbours 3 Li at 1.91–2.31 Å, 1 Fe at 1.93 Å
Volume 115.7 Å³ per formula unit, formation energy -29.09 eV per formula unit

### Ba4CuZn2Ge20
Space group Ama2 (No. 40), 108 atoms in the conventional cell
Cell: a = 10.708 Å, b = 15.111 Å, c = 15.115 Å
Ba ×4 at 0.2500 0.2496 0.7500; neighbours 20 Ge at 3.39–3.63 Å
Ba ×4 at 0.7500 0.1236 0.6315; neighbours 19 Ge at 3.51–4.15 Å, 1 Cu at 3.68 Å, 3 Zn at 3.80–3.82 Å, 1 Ba at 5.23 Å
Ba ×4 at 0.0000 0.0000 0.9930; neighbours 18 Ge at 3.51–4.07 Å, 2 Cu at 3.73 Å, 2 Zn at 3.84 Å, 2 Ba at 5.35 Å
Ba ×4 at 0.7500 0.3685 0.8764; neighbours 19 Ge at 3.50–4.16 Å, 1 Cu at 3.68 Å, 3 Zn at 3.80–3.82 Å, 1 Ba at 5.23 Å
Zn ×4 at 0.0000 0.5000 0.9999; neighbours 4 Ge at 2.47 Å, 4 Ba at 3.82 Å
Zn ×4 at 0.2500 0.6249 0.6250; neighbours 4 Ge at 2.48 Å, 4 Ba at 3.80–3.84 Å
Cu ×4 at 0.2500 0.8748 0.8748; neighbours 4 Ge at 2.39 Å, 4 Ba at 3.68–3.73 Å
Ge ×8 at 0.0664 0.0669 0.7503; neighbours 4 Ge at 2.47–2.50 Å, 4 Ba at 3.39–3.93 Å
Ge ×8 at 0.4333 0.4336 0.7495; neighbours 4 Ge at 2.46–2.49 Å, 4 Ba at 3.40–4.07 Å
Ge ×8 at 0.4335 0.2511 0.5667; neighbours 4 Ge at 2.47–2.50 Å, 4 Ba at 3.40–4.02 Å
Ge ×8 at 0.0667 0.2499 0.9334; neighbours 4 Ge at 2.47–2.50 Å, 4 Ba at 3.40–4.06 Å
Ge ×8 at 0.9347 0.1886 0.8117; neighbours 1 Cu at 2.40 Å, 3 Ge at 2.50–2.55 Å, 4 Ba at 3.50–4.02 Å
Ge ×8 at 0.1316 0.0953 0.5947; neighbours 1 Zn at 2.47 Å, 3 Ge at 2.49–2.53 Å, 4 Ba at 3.54–4.15 Å
Ge ×4 at 0.2500 0.0306 0.8459; neighbours 1 Cu at 2.39 Å, 3 Ge at 2.50–2.56 Å, 4 Ba at 3.51–3.99 Å
Ge ×8 at 0.5604 0.3079 0.6924; neighbours 1 Zn at 2.49 Å, 3 Ge at 2.49–2.55 Å, 3 Ba at 3.55–3.57 Å
Ge ×8 at 0.3676 0.4056 0.9052; neighbours 1 Zn at 2.47 Å, 3 Ge at 2.49–2.52 Å, 4 Ba at 3.56–4.16 Å
Ge ×4 at 0.2500 0.4630 0.6520; neighbours 1 Zn at 2.48 Å, 3 Ge at 2.49–2.54 Å, 3 Ba at 3.55–3.64 Å
Ge ×4 at 0.2500 0.3470 0.5305; neighbours 1 Cu at 2.39 Å, 3 Ge at 2.50–2.54 Å, 4 Ba at 3.58–4.00 Å
Ge ×4 at 0.2500 0.1527 0.9630; neighbours 1 Zn at 2.49 Å, 3 Ge at 2.49–2.56 Å, 3 Ba at 3.54–3.56 Å
Volume 611.4 Å³ per formula unit, formation energy -8.72 eV per formula unit

### Co3GeC10O10
Space group P-1 (No. 2), 96 atoms in the conventional cell
Cell: a = 8.658 Å, b = 9.149 Å, c = 21.777 Å, α = 95.18 °, β = 97.07 °, γ = 117.82 °
Co ×2 at 0.7876 0.6225 0.9283; neighbours 4 C at 1.79–1.91 Å, 1 Ge at 2.39 Å, 1 Co at 2.51 Å
Co ×2 at 0.9809 0.2572 0.1386; neighbours 4 C at 1.78–1.96 Å, 1 Ge at 2.35 Å, 1 Co at 2.51 Å
Co ×2 at 0.3434 0.7563 0.2345; neighbours 3 C at 1.77–1.82 Å, 2 Ge at 2.34 Å, 1 Co at 2.66 Å
Co ×2 at 0.1680 0.4468 0.3863; neighbours 4 C at 1.79–1.94 Å, 1 Ge at 2.37 Å, 1 Co at 2.51 Å
Co ×2 at 0.4796 0.4127 0.7452; neighbours 3 C at 1.78–1.81 Å, 2 Ge at 2.33–2.35 Å, 1 Co at 2.66 Å
Co ×2 at 0.5894 0.2601 0.5691; neighbours 4 C at 1.79–1.93 Å, 1 Ge at 2.38 Å, 1 Co at 2.51 Å
Ge ×2 at 0.6537 0.3735 0.6777; neighbours 4 Co at 2.34–2.38 Å
Ge ×2 at 0.2621 0.4890 0.1800; neighbours 4 Co at 2.33–2.39 Å
C ×2 at 0.5239 0.6163 0.7311; neighbours 1 O at 1.14 Å, 1 Co at 1.78 Å
C ×2 at 0.6422 0.7100 0.9047; neighbours 1 O at 1.14 Å, 1 Co at 1.83 Å
C ×2 at 0.7937 0.1063 0.0787; neighbours 1 O at 1.14 Å, 1 Co at 1.82 Å
C ×2 at 0.1206 0.2569 0.3378; neighbours 1 O at 1.14 Å, 1 Co at 1.79 Å
C ×2 at 0.2896 0.2715 0.6855; neighbours 1 O at 1.14 Å, 1 Co at 1.80 Å
C ×2 at 0.8605 0.2579 0.7517; neighbours 1 O at 1.14 Å, 1 Co at 1.77 Å
C ×2 at 0.9479 0.8869 0.8321; neighbours 1 O at 1.14 Å, 1 Co at 1.83 Å
C ×2 at 0.6472 0.8716 0.4480; neighbours 1 O at 1.14 Å, 1 Co at 1.79 Å
C ×2 at 0.6479 0.1788 0.8409; neighbours 1 O at 1.14 Å, 1 Co at 1.79 Å
C ×2 at 0.4690 0.0528 0.7207; neighbours 1 O at 1.14 Å, 1 Co at 1.82 Å
C ×2 at 0.4143 0.5300 0.4249; neighbours 1 O at 1.17 Å, 2 Co at 1.93 Å
C ×2 at 0.1280 0.6785 0.8095; neighbours 1 O at 1.14 Å, 1 Co at 1.78 Å
C ×2 at 0.0189 0.5147 0.6360; neighbours 1 O at 1.14 Å, 1 Co at 1.83 Å
C ×2 at 0.6793 0.1255 0.5939; neighbours 1 O at 1.14 Å, 1 Co at 1.82 Å
C ×2 at 0.0932 0.2324 0.9982; neighbours 1 O at 1.14 Å, 1 Co at 1.82 Å
C ×2 at 0.6447 0.4377 0.9566; neighbours 1 O at 1.14 Å, 1 Co at 1.79 Å
C ×2 at 0.6373 0.6355 0.1897; neighbours 1 O at 1.14 Å, 1 Co at 1.81 Å
C ×2 at 0.3575 0.7409 0.5093; neighbours 1 O at 1.14 Å, 1 Co at 1.82 Å
C ×2 at 0.0198 0.4196 0.0811; neighbours 1 O at 1.17 Å, 2 Co at 1.91–1.96 Å
C ×2 at 0.8992 0.6294 0.5419; neighbours 1 O at 1.14 Å, 1 Co at 1.82 Å
O ×2 at 0.5136 0.4779 0.4350; neighbours 1 C at 1.17 Å
O ×2 at 0.2665 0.9608 0.3916; neighbours 1 C at 1.14 Å
O ×2 at 0.9392 0.6749 0.4965; neighbours 1 C at 1.14 Å
O ×2 at 0.2885 0.3324 0.8511; neighbours 1 C at 1.14 Å
O ×2 at 0.3479 0.9347 0.6930; neighbours 1 C at 1.14 Å
O ×2 at 0.5518 0.3288 0.9785; neighbours 1 C at 1.14 Å
O ×2 at 0.9817 0.8596 0.0473; neighbours 1 C at 1.14 Å
O ×2 at 0.9005 0.9779 0.8176; neighbours 1 C at 1.14 Å
O ×2 at 0.6794 0.0188 0.0391; neighbours 1 C at 1.14 Å
O ×2 at 0.0460 0.5006 0.9351; neighbours 1 C at 1.17 Å
O ×2 at 0.7941 0.3579 0.2215; neighbours 1 C at 1.14 Å
O ×2 at 0.8346 0.8165 0.3506; neighbours 1 C at 1.14 Å
O ×2 at 0.7959 0.9592 0.4642; neighbours 1 C at 1.14 Å
O ×2 at 0.9895 0.2607 0.7435; neighbours 1 C at 1.14 Å
O ×2 at 0.9180 0.8692 0.6912; neighbours 1 C at 1.14 Å
O ×2 at 0.4529 0.2551 0.2785; neighbours 1 C at 1.14 Å
O ×2 at 0.3528 0.8699 0.1126; neighbours 1 C at 1.14 Å
O ×2 at 0.4494 0.2369 0.1103; neighbours 1 C at 1.14 Å
O ×2 at 0.8623 0.5071 0.3535; neighbours 1 C at 1.14 Å
O ×2 at 0.3216 0.7459 0.5577; neighbours 1 C at 1.14 Å
Volume 373.1 Å³ per formula unit, formation energy -16.87 eV per formula unit

### Li4MnFe3O8
Space group C2/m (No. 12), 32 atoms in the conventional cell
Cell: a = 10.278 Å, b = 5.799 Å, c = 5.830 Å, β = 124.51 °
Li ×4 at 0.7500 0.7500 0.5000; neighbours 6 O at 2.10–2.18 Å
Li ×2 at 0.5000 0.5000 0.0000; neighbours 6 O at 2.10–2.21 Å
Li ×2 at 0.5000 0.0000 0.0000; neighbours 6 O at 2.06–2.17 Å
Mn ×2 at 0.0000 0.0000 0.5000; neighbours 6 O at 1.94–2.18 Å
Fe ×4 at 0.7500 0.7500 0.0000; neighbours 6 O at 1.99–2.06 Å
Fe ×2 at 0.0000 0.5000 0.5000; neighbours 6 O at 2.02 Å
O ×4 at 0.7394 0.0000 0.7492; neighbours 3 Fe at 2.02 Å, 3 Li at 2.10–2.21 Å
O ×8 at 0.5076 0.7406 0.7390; neighbours 1 Mn at 1.94 Å, 2 Fe at 2.02–2.06 Å, 3 Li at 2.10–2.18 Å
O ×4 at 0.7433 0.0000 0.2275; neighbours 2 Fe at 1.99 Å, 3 Li at 2.06–2.12 Å, 1 Mn at 2.18 Å
Volume 143.2 Å³ per formula unit, formation energy -32.19 eV per formula unit

### Gd2Zr2O7
Space group Fd-3m (No. 227), 88 atoms in the conventional cell, origin choice 2
Cell: a = 10.398 Å
Gd ×16 at 0.5000 0.7500 0.2500; neighbours 6 O at 2.26 Å
Zr ×16 at 0.5000 0.2500 0.2500; neighbours 8 O at 2.24 Å
O ×48 at 0.3750 0.8750 0.1229; neighbours 2 Zr at 2.24 Å, 2 Gd at 2.26 Å
O ×8 at 0.3750 0.3750 0.3750; neighbours 4 Zr at 2.25 Å
Volume 140.5 Å³ per formula unit, formation energy -38.83 eV per formula unit

### Ca5Cu2Rh2O12
Space group P1 (No. 1), 21 atoms in the conventional cell
Cell: a = 6.302 Å, b = 6.445 Å, c = 6.505 Å, α = 92.70 °, β = 90.67 °, γ = 91.67 °
Ca ×1 at 0.6263 0.3786 0.2464; neighbours 8 O at 2.27–2.69 Å
Ca ×1 at 0.2508 0.1110 0.9261; neighbours 8 O at 2.28–3.00 Å
Ca ×1 at 0.8714 0.7727 0.6137; neighbours 8 O at 2.27–2.81 Å
Ca ×1 at 0.7606 0.9035 0.1015; neighbours 8 O at 2.29–2.78 Å
Ca ×1 at 0.3674 0.6132 0.7609; neighbours 8 O at 2.32–2.73 Å
Cu ×1 at 0.7567 0.3127 0.6845; neighbours 4 O at 1.84–1.86 Å
Cu ×1 at 0.2486 0.6718 0.3143; neighbours 4 O at 1.81–1.87 Å
Rh ×1 at 0.4913 0.9980 0.4990; neighbours 6 O at 1.95–2.04 Å
Rh ×1 at 0.9960 0.5023 0.9987; neighbours 6 O at 1.91–2.02 Å
O ×1 at 0.4532 0.0655 0.2126; neighbours 1 Rh at 1.95 Å, 3 Ca at 2.27–2.33 Å
O ×1 at 0.2102 0.8590 0.5268; neighbours 1 Cu at 1.81 Å, 1 Rh at 1.98 Å, 3 Ca at 2.27–3.00 Å
O ×1 at 0.9180 0.2251 0.0678; neighbours 1 Rh at 1.91 Å, 3 Ca at 2.29–2.42 Å
O ×1 at 0.0654 0.7920 0.9157; neighbours 1 Rh at 2.01 Å, 4 Ca at 2.30–2.45 Å
O ×1 at 0.9564 0.6333 0.2842; neighbours 1 Cu at 1.86 Å, 1 Rh at 2.02 Å, 3 Ca at 2.36–2.61 Å
O ×1 at 0.4729 0.2912 0.6168; neighbours 1 Cu at 1.84 Å, 1 Rh at 2.01 Å, 3 Ca at 2.35–2.75 Å
O ×1 at 0.7060 0.5266 0.8773; neighbours 1 Cu at 1.86 Å, 1 Rh at 2.00 Å, 4 Ca at 2.35–2.78 Å
O ×1 at 0.5618 0.9239 0.7855; neighbours 1 Rh at 1.99 Å, 4 Ca at 2.32–2.49 Å
O ×1 at 0.7865 0.1081 0.4810; neighbours 1 Cu at 1.84 Å, 1 Rh at 1.98 Å, 3 Ca at 2.44–2.74 Å
O ×1 at 0.5356 0.7006 0.3897; neighbours 1 Cu at 1.87 Å, 1 Rh at 2.04 Å, 4 Ca at 2.32–2.73 Å
O ×1 at 0.0427 0.3917 0.7149; neighbours 1 Cu at 1.86 Å, 1 Rh at 1.98 Å, 3 Ca at 2.47–2.81 Å
O ×1 at 0.2980 0.4833 0.0971; neighbours 1 Cu at 1.85 Å, 1 Rh at 2.01 Å, 3 Ca at 2.40–2.60 Å
Volume 263.8 Å³ per formula unit, formation energy -40.05 eV per formula unit

### KInP2O8
Space group P2_1/c (No. 14), 48 atoms in the conventional cell
Cell: a = 9.581 Å, b = 8.268 Å, c = 9.458 Å, β = 116.40 °
K ×4 at 0.1834 0.6255 0.1032; neighbours 10 O at 2.75–3.37 Å
In ×4 at 0.2588 0.3757 0.4945; neighbours 6 O at 2.11–2.16 Å
P ×4 at 0.4968 0.3122 0.3302; neighbours 4 O at 1.51–1.58 Å
P ×4 at 0.0960 0.4426 0.7476; neighbours 4 O at 1.50–1.58 Å
O ×4 at 0.3681 0.4054 0.3444; neighbours 1 P at 1.51 Å, 1 In at 2.12 Å, 1 K at 2.84 Å
O ×4 at 0.6526 0.3976 0.4023; neighbours 1 P at 1.51 Å, 1 In at 2.11 Å, 1 K at 2.76 Å
O ×4 at 0.4558 0.2537 0.1623; neighbours 1 P at 1.53 Å, 1 In at 2.14 Å, 1 K at 3.34 Å
O ×4 at 0.5156 0.1343 0.3966; neighbours 1 P at 1.58 Å, 1 K at 2.88 Å
O ×4 at 0.1522 0.3499 0.9010; neighbours 1 P at 1.51 Å, 1 In at 2.12 Å, 2 K at 2.90–3.21 Å
O ×4 at 0.9273 0.4967 0.6957; neighbours 1 P at 1.53 Å, 1 In at 2.16 Å, 1 K at 2.75 Å
O ×4 at 0.1241 0.3586 0.6219; neighbours 1 P at 1.50 Å, 1 In at 2.13 Å, 1 K at 3.37 Å
O ×4 at 0.1604 0.6216 0.7830; neighbours 1 P at 1.58 Å, 2 K at 2.77–2.94 Å
Volume 167.8 Å³ per formula unit, formation energy -24.42 eV per formula unit